## Crystal structures (calculated, from a machine-learned potential, ±0.03 eV/atom)

### Mg6NiSnO8
Space group P4/mmm (No. 123), 16 atoms in the conventional cell
Cell: a = 4.348 Å, c = 8.660 Å
Mg ×1 at 0.5000 0.5000 0.0000; neighbours 6 O at 2.16 Å
Mg ×1 at 0.5000 0.5000 0.5000; neighbours 6 O at 2.17 Å
Mg ×4 at 0.0000 0.5000 0.2343; neighbours 6 O at 2.03–2.30 Å
Ni ×1 at 0.0000 0.0000 0.0000; neighbours 6 O at 2.02–2.17 Å
Sn ×1 at 0.0000 0.0000 0.5000; neighbours 6 O at 2.17–2.31 Å
O ×2 at 0.0000 0.0000 0.2332; neighbours 1 Ni at 2.02 Å, 4 Mg at 2.17 Å, 1 Sn at 2.31 Å
O ×2 at 0.5000 0.5000 0.2496; neighbours 6 Mg at 2.16–2.18 Å
O ×2 at 0.0000 0.5000 0.0000; neighbours 4 Mg at 2.03–2.17 Å, 2 Ni at 2.17 Å
O ×2 at 0.0000 0.5000 0.5000; neighbours 4 Mg at 2.17–2.30 Å, 2 Sn at 2.17 Å
Volume 163.7 Å³ per formula unit, formation energy -2.444 eV/atom
Same arrangement of atoms: RbMg6WO8, Mg6CoNbO8, KMg6WO8, SrMg6CdO8

### Mg14NiSnO16
Space group Pmmm (No. 47), 32 atoms in the conventional cell
Cell: a = 4.273 Å, b = 8.519 Å, c = 8.524 Å
Mg ×1 at 0.5000 0.5000 0.5000; neighbours 6 O at 2.08–2.14 Å
Mg ×1 at 0.5000 0.0000 0.5000; neighbours 6 O at 1.96–2.16 Å
Mg ×2 at 0.0000 0.2621 0.0000; neighbours 6 O at 2.03–2.23 Å
Mg ×2 at 0.0000 0.2522 0.5000; neighbours 6 O at 2.11–2.15 Å
Mg ×2 at 0.0000 0.5000 0.7506; neighbours 6 O at 2.13 Å
Mg ×2 at 0.0000 0.0000 0.7399; neighbours 6 O at 2.04–2.22 Å
Mg ×4 at 0.5000 0.2562 0.7458; neighbours 6 O at 2.08–2.19 Å
Ni ×1 at 0.5000 0.5000 0.0000; neighbours 6 O at 1.99–2.18 Å
Sn ×1 at 0.5000 0.0000 0.0000; neighbours 6 O at 2.14–2.30 Å
O ×2 at 0.5000 0.5000 0.7437; neighbours 5 Mg at 2.08–2.14 Å, 1 Ni at 2.18 Å
O ×2 at 0.5000 0.0000 0.7304; neighbours 5 Mg at 1.96–2.19 Å, 1 Sn at 2.30 Å
O ×4 at 0.0000 0.2498 0.7509; neighbours 6 Mg at 2.13 Å
O ×1 at 0.0000 0.5000 0.0000; neighbours 4 Mg at 2.03–2.13 Å, 2 Ni at 2.14 Å
O ×1 at 0.0000 0.0000 0.0000; neighbours 2 Sn at 2.14 Å, 4 Mg at 2.22–2.23 Å
O ×1 at 0.0000 0.5000 0.5000; neighbours 6 Mg at 2.11–2.14 Å
O ×1 at 0.0000 0.0000 0.5000; neighbours 6 Mg at 2.04–2.15 Å
O ×2 at 0.5000 0.2668 0.0000; neighbours 1 Ni at 1.99 Å, 4 Mg at 2.14–2.17 Å, 1 Sn at 2.27 Å
O ×2 at 0.5000 0.2532 0.5000; neighbours 6 Mg at 2.09–2.16 Å
Volume 310.3 Å³ per formula unit, formation energy -2.783 eV/atom

### SrMg6NiO8
Space group P4/mmm (No. 123), 16 atoms in the conventional cell
Cell: a = 4.401 Å, c = 8.579 Å
Sr ×1 at 0.5000 0.5000 0.0000; neighbours 6 O at 2.20–2.34 Å
Mg ×1 at 0.0000 0.0000 0.5000; neighbours 6 O at 2.14–2.20 Å
Mg ×1 at 0.5000 0.5000 0.5000; neighbours 6 O at 1.95–2.20 Å
Mg ×4 at 0.5000 0.0000 0.7411; neighbours 6 O at 2.07–2.22 Å
Ni ×1 at 0.0000 0.0000 0.0000; neighbours 6 O at 2.15–2.20 Å
O ×2 at 0.0000 0.0000 0.7496; neighbours 5 Mg at 2.14–2.20 Å, 1 Ni at 2.15 Å
O ×2 at 0.5000 0.5000 0.7270; neighbours 5 Mg at 1.95–2.20 Å, 1 Sr at 2.34 Å
O ×2 at 0.5000 0.0000 0.0000; neighbours 2 Sr at 2.20 Å, 2 Ni at 2.20 Å, 2 Mg at 2.22 Å
O ×2 at 0.5000 0.0000 0.5000; neighbours 6 Mg at 2.07–2.20 Å
Volume 166.2 Å³ per formula unit, formation energy -2.684 eV/atom
Same arrangement of atoms: NaMg6CrO8, Mg6ZnHfO8, LiMg6CrO8, KMg6CoO8